# Relaxed crystal structures (computed, ±5 kJ/mol per atom)

### W2CO
Space group Amm2 (No. 38), 8 atoms in the conventional cell
Cell: a = 2.820 Å, b = 2.835 Å, c = 11.197 Å
W ×2 at 0.5000 0.5000 0.4569
W ×2 at 0.0000 0.5000 0.2360
C ×2 at 0.0000 0.0000 0.3792
O ×2 at 0.5000 0.5000 0.0946
Volume 44.8 Å³ per formula unit, formation energy −169 kJ/mol

### WC6O6
Space group Pnma (No. 62), 52 atoms in the conventional cell
Cell: a = 11.621 Å, b = 11.164 Å, c = 6.308 Å
W ×4 at 0.3734 0.2500 0.4395
C ×8 at 0.7306 0.8810 0.4349
C ×8 at 0.9788 0.1204 0.1849
C ×4 at 0.2771 0.2500 0.1675
C ×4 at 0.0314 0.7500 0.2137
O ×8 at 0.0383 0.4515 0.2528
O ×4 at 0.9793 0.7500 0.3674
O ×4 at 0.2232 0.2500 0.0156
O ×8 at 0.7127 0.4544 0.8646
Volume 204.6 Å³ per formula unit, formation energy −973 kJ/mol

### YC2O6
Space group C2/c (No. 15), 72 atoms in the conventional cell
Cell: a = 15.116 Å, b = 7.445 Å, c = 9.482 Å, β = 91.39 °
Y ×8 at 0.3030 0.9990 0.5022
C ×8 at 0.0001 0.6023 0.5149
C ×8 at 0.2162 0.2987 0.7495
O ×8 at 0.4262 0.1750 0.5282
O ×8 at 0.0745 0.3239 0.0228
O ×8 at 0.2433 0.2411 0.6311
O ×8 at 0.2653 0.2723 0.1312
O ×8 at 0.1710 0.4445 0.7483
O ×8 at 0.1282 0.9988 0.5654
Volume 133.3 Å³ per formula unit, formation energy −1520 kJ/mol

### YC3O6
Space group R3m (No. 160), 30 atoms in the conventional cell
Cell: a = 10.394 Å, c = 3.831 Å
Y ×3 at 0.6667 0.3333 0.3340
C ×9 at 0.9713 0.4857 0.8714
O ×9 at 0.0704 0.5352 0.6520
O ×9 at 0.8331 0.4166 0.8358
Volume 119.5 Å³ per formula unit, formation energy −1404 kJ/mol

### YC3O8
Space group P2_12_12_1 (No. 19), 48 atoms in the conventional cell
Cell: a = 6.956 Å, b = 7.806 Å, c = 11.893 Å
Y ×4 at 0.7807 0.1159 0.7106
C ×4 at 0.4478 0.9632 0.7397
C ×4 at 0.8031 0.7480 0.9301
C ×4 at 0.4987 0.7291 0.4247
O ×4 at 0.4771 0.0620 0.6547
O ×4 at 0.2917 0.8803 0.7513
O ×4 at 0.8964 0.7311 0.8503
O ×4 at 0.7193 0.7659 0.0132
O ×4 at 0.5443 0.7211 0.5303
O ×4 at 0.9109 0.8971 0.6151
O ×4 at 0.5857 0.9519 0.8123
O ×4 at 0.0483 0.6368 0.6259
Volume 161.4 Å³ per formula unit, formation energy −2103 kJ/mol

### OsC
Space group P6_3mc (No. 186), 4 atoms in the conventional cell
Cell: a = 2.903 Å, c = 5.503 Å
Os ×2 at 0.0000 0.0000 0.9886
C ×2 at 0.6667 0.3333 0.7614
Volume 20.1 Å³ per formula unit, formation energy 177 kJ/mol

### Os2C3
Space group P-4c2 (No. 116), 20 atoms in the conventional cell
Cell: a = 4.973 Å, c = 7.908 Å
Os ×4 at 0.0000 0.5000 0.3948
Os ×2 at 0.5000 0.5000 0.5000
Os ×2 at 0.0000 0.0000 0.2500
C ×8 at 0.7310 0.1606 0.4197
C ×4 at 0.6708 0.6708 0.2500
Volume 48.9 Å³ per formula unit, formation energy 624 kJ/mol

### Os2C3
Space group Pbcn (No. 60), 40 atoms in the conventional cell
Cell: a = 10.701 Å, b = 7.241 Å, c = 5.112 Å
Os ×8 at 0.2339 0.3129 0.1173
Os ×4 at 0.5000 0.4294 0.2500
Os ×4 at 0.5000 0.0690 0.7500
C ×8 at 0.4108 0.1804 0.0871
C ×8 at 0.9097 0.1542 0.4157
C ×8 at 0.8211 0.5684 0.2407
Volume 49.5 Å³ per formula unit, formation energy 536 kJ/mol